# Crystal structures (computed, ±0.03 eV per atom)

BaMnP2O7
Space group P-1 (No. 2), 22 atoms in the conventional cell
Cell: a = 5.451 Å, b = 7.122 Å, c = 7.557 Å, α = 102.24 °, β = 90.35 °, γ = 93.65 °
Ba ×2 at 0.2246 0.7700 0.9334; neighbours 11 O at 2.69–3.62 Å
Mn ×2 at 0.2068 0.6233 0.3969; neighbours 5 O at 2.08–2.23 Å
P ×2 at 0.7150 0.7313 0.2052; neighbours 4 O at 1.51–1.60 Å
P ×2 at 0.7153 0.8258 0.5963; neighbours 4 O at 1.49–1.61 Å
O ×2 at 0.5406 0.2697 0.3929; neighbours 1 P at 1.52 Å, 1 Mn at 2.08 Å, 1 Ba at 2.75 Å
O ×2 at 0.7706 0.0110 0.7280; neighbours 1 P at 1.49 Å, 2 Ba at 2.70–3.62 Å
O ×2 at 0.0919 0.3244 0.4011; neighbours 1 P at 1.55 Å, 2 Mn at 2.19–2.23 Å, 1 Ba at 2.98 Å
O ×2 at 0.7340 0.8767 0.3988; neighbours 2 P at 1.60 Å
O ×2 at 0.0630 0.3909 0.8071; neighbours 1 P at 1.53 Å, 1 Mn at 2.11 Å, 2 Ba at 2.75–2.89 Å
O ×2 at 0.5232 0.3936 0.8030; neighbours 1 P at 1.52 Å, 1 Mn at 2.11 Å, 2 Ba at 2.89–3.20 Å
O ×2 at 0.2775 0.1487 0.9369; neighbours 1 P at 1.51 Å, 3 Ba at 2.69–2.96 Å
Volume 143.0 Å³ per formula unit, formation energy −31.36 eV per formula unit

Na4MgSnSi2SO12
Space group Cc (No. 9), 84 atoms in the conventional cell
Cell: a = 15.217 Å, b = 9.012 Å, c = 8.970 Å, β = 125.00 °
Na ×4 at 0.0378 0.8837 0.7553; neighbours 7 O at 2.37–2.81 Å
Na ×4 at 0.1635 0.4369 0.1055; neighbours 8 O at 2.32–3.04 Å
Na ×4 at 0.3051 0.9379 0.3861; neighbours 7 O at 2.26–2.78 Å
Na ×4 at 0.7519 0.7483 0.5162; neighbours 6 O at 2.34–2.52 Å
Mg ×4 at 0.6043 0.7486 0.6462; neighbours 6 O at 1.97–2.28 Å
Si ×4 at 0.5027 0.0497 0.7449; neighbours 4 O at 1.59–1.66 Å
Si ×4 at 0.1502 0.1028 0.0362; neighbours 4 O at 1.58–1.67 Å
Sn ×4 at 0.3946 0.2365 0.3474; neighbours 6 O at 1.95–2.30 Å
S ×4 at 0.8533 0.0941 0.4659; neighbours 4 O at 1.44–1.50 Å
O ×4 at 0.5684 0.9445 0.7005; neighbours 1 Si at 1.59 Å, 1 Mg at 1.99 Å, 2 Na at 2.32–3.04 Å
O ×4 at 0.4622 0.6322 0.5339; neighbours 1 S at 1.44 Å, 1 Mg at 2.07 Å, 1 Na at 2.77 Å
O ×4 at 0.6614 0.6421 0.8767; neighbours 1 Si at 1.58 Å, 1 Mg at 1.97 Å, 2 Na at 2.26–2.79 Å
O ×4 at 0.4176 0.0500 0.2635; neighbours 1 Si at 1.66 Å, 1 Sn at 1.95 Å, 2 Na at 2.71–2.78 Å
O ×4 at 0.5351 0.3337 0.4933; neighbours 1 Si at 1.66 Å, 1 Sn at 1.96 Å, 2 Na at 2.37–2.92 Å
O ×4 at 0.3333 0.3758 0.1082; neighbours 1 S at 1.50 Å, 1 Sn at 2.18 Å, 1 Na at 2.63 Å
O ×4 at 0.5813 0.8465 0.4178; neighbours 1 Si at 1.61 Å, 1 Mg at 2.07 Å, 3 Na at 2.38–2.41 Å
O ×4 at 0.1610 0.0725 0.5727; neighbours 1 Si at 1.60 Å, 1 Mg at 2.09 Å, 3 Na at 2.34–2.38 Å
O ×4 at 0.7780 0.8258 0.7973; neighbours 1 S at 1.46 Å, 1 Mg at 2.28 Å, 3 Na at 2.42–2.67 Å
O ×4 at 0.4151 0.1584 0.5736; neighbours 1 Si at 1.66 Å, 1 Sn at 2.00 Å, 3 Na at 2.37–2.60 Å
O ×4 at 0.8352 0.9323 0.4307; neighbours 1 S at 1.48 Å, 1 Sn at 2.30 Å, 3 Na at 2.46–2.81 Å
O ×4 at 0.2381 0.1944 0.2281; neighbours 1 Si at 1.67 Å, 1 Sn at 2.01 Å, 3 Na at 2.42–2.59 Å
Volume 251.9 Å³ per formula unit, formation energy −50.76 eV per formula unit


# Crystal structures (±0.03 eV/atom)

Sm4Au2O9
Space group Pbcn (No. 60), 60 atoms in the conventional cell
Cell: a = 11.783 Å, b = 5.998 Å, c = 11.762 Å
Sm ×8 at 0.5100 0.2421 0.4098; neighbours 7 O at 2.30–2.48 Å
Sm ×8 at 0.8411 0.3009 0.2371; neighbours 7 O at 2.30–2.54 Å
Au ×8 at 0.7709 0.0809 0.4899; neighbours 4 O at 1.97–2.03 Å
O ×8 at 0.8855 0.4369 0.0545; neighbours 1 Au at 2.00 Å, 3 Sm at 2.36–2.38 Å
O ×8 at 0.6630 0.4389 0.1491; neighbours 1 Au at 2.03 Å, 3 Sm at 2.41–2.48 Å
O ×8 at 0.6967 0.1270 0.3414; neighbours 1 Au at 1.97 Å, 3 Sm at 2.34–2.44 Å
O ×8 at 0.9231 0.1130 0.4125; neighbours 1 Au at 2.02 Å, 3 Sm at 2.36–2.54 Å
O ×4 at 0.0000 0.5217 0.2500; neighbours 4 Sm at 2.30 Å
Volume 207.8 Å³ per formula unit, formation energy -2.655 eV/atom

CdSe2O5
Space group C2/c (No. 15), 32 atoms in the conventional cell
Cell: a = 8.012 Å, b = 11.310 Å, c = 5.959 Å, β = 119.93 °
Cd ×4 at 0.0000 0.4113 0.2500; neighbours 6 O at 2.26–2.30 Å
Se ×8 at 0.3577 0.3578 0.8858; neighbours 3 O at 1.65–1.81 Å
O ×4 at 0.0000 0.9144 0.7500; neighbours 2 Se at 1.81 Å
O ×8 at 0.1608 0.4351 0.6873; neighbours 1 Se at 1.67 Å, 2 Cd at 2.27–2.30 Å
O ×8 at 0.7986 0.2785 0.2728; neighbours 1 Se at 1.65 Å, 1 Cd at 2.26 Å
Volume 117.0 Å³ per formula unit, formation energy -1.070 eV/atom

K2NbVP2O10
Space group Pna2_1 (No. 33), 64 atoms in the conventional cell
Cell: a = 12.860 Å, b = 6.445 Å, c = 10.741 Å
K ×4 at 0.8742 0.7227 0.2986; neighbours 8 O at 2.70–2.99 Å
K ×4 at 0.6056 0.8002 0.0564; neighbours 9 O at 2.71–3.21 Å
Nb ×4 at 0.8689 0.0074 0.0030; neighbours 6 O at 1.81–2.14 Å
V ×4 at 0.7474 0.2479 0.2532; neighbours 6 O at 1.95–2.04 Å
P ×4 at 0.6834 0.0033 0.5060; neighbours 4 O at 1.52–1.55 Å
P ×4 at 0.9996 0.1648 0.2551; neighbours 4 O at 1.53–1.55 Å
O ×4 at 0.7261 0.4609 0.3816; neighbours 1 Nb at 1.81 Å, 1 V at 1.97 Å, 2 K at 2.70–3.05 Å
O ×4 at 0.0096 0.0286 0.3735; neighbours 1 P at 1.55 Å, 1 Nb at 2.10 Å, 2 K at 2.75–3.02 Å
O ×4 at 0.0949 0.3026 0.2367; neighbours 1 P at 1.53 Å, 1 V at 2.00 Å, 1 K at 3.21 Å
O ×4 at 0.7536 0.0399 0.3939; neighbours 1 P at 1.52 Å, 1 V at 2.02 Å, 2 K at 2.76–3.02 Å
O ×4 at 0.7250 0.5327 0.6293; neighbours 1 Nb at 1.82 Å, 1 V at 1.95 Å, 2 K at 2.76–2.99 Å
O ×4 at 0.7511 0.9707 0.6210; neighbours 1 P at 1.53 Å, 1 V at 2.02 Å, 2 K at 2.90–2.98 Å
O ×4 at 0.6119 0.8147 0.4817; neighbours 1 P at 1.55 Å, 1 Nb at 2.01 Å
O ×4 at 0.9029 0.3013 0.2716; neighbours 1 P at 1.53 Å, 1 V at 2.04 Å, 2 K at 2.76–3.06 Å
O ×4 at 0.6108 0.1906 0.5301; neighbours 1 P at 1.55 Å, 1 Nb at 2.08 Å, 2 K at 2.80–2.90 Å
O ×4 at 0.9870 0.0155 0.1437; neighbours 1 P at 1.54 Å, 1 Nb at 2.14 Å, 2 K at 2.71–2.90 Å
Volume 222.5 Å³ per formula unit, formation energy -2.708 eV/atom

BaSrNdVO6
Space group F-43m (No. 216), 40 atoms in the conventional cell
Cell: a = 8.289 Å
Ba ×4 at 0.0000 0.0000 0.0000; neighbours 12 O at 2.94 Å
Sr ×4 at 0.5000 0.5000 0.5000; neighbours 12 O at 2.94 Å
Nd ×4 at 0.2500 0.2500 0.2500; neighbours 6 O at 2.27 Å
V ×4 at 0.7500 0.2500 0.2500; neighbours 6 O at 1.88 Å
O ×24 at 0.5234 0.2500 0.2500; neighbours 1 V at 1.88 Å, 1 Nd at 2.27 Å, 2 Ba at 2.94 Å, 2 Sr at 2.94 Å
Volume 142.4 Å³ per formula unit, formation energy -3.073 eV/atom

Fe3TiO6
Space group R3 (No. 146), 30 atoms in the conventional cell
Cell: a = 5.040 Å, c = 13.746 Å
Ti ×3 at 0.3333 0.6667 0.8128; neighbours 6 O at 1.88–2.08 Å
Fe ×3 at 0.6667 0.3333 0.9786; neighbours 6 O at 1.95–2.13 Å
Fe ×3 at 0.6667 0.3333 0.6868; neighbours 6 O at 2.03–2.11 Å
Fe ×3 at 0.0000 0.0000 0.8561; neighbours 6 O at 1.94–2.12 Å
O ×9 at 0.6825 0.7025 0.7514; neighbours 1 Ti at 1.88 Å, 3 Fe at 2.03–2.13 Å
O ×9 at 0.6365 0.9728 0.9149; neighbours 3 Fe at 1.94–2.11 Å, 1 Ti at 2.08 Å
Volume 100.8 Å³ per formula unit, formation energy -2.139 eV/atom

K5Mn3O6
Space group Pna2_1 (No. 33), 56 atoms in the conventional cell
Cell: a = 16.388 Å, b = 9.690 Å, c = 6.129 Å
K ×4 at 0.0851 0.4214 0.6349; neighbours 6 O at 2.58–3.01 Å
K ×4 at 0.8841 0.3838 0.6527; neighbours 6 O at 2.65–3.46 Å
K ×4 at 0.0028 0.9119 0.2437; neighbours 5 O at 2.65–2.88 Å
K ×4 at 0.7839 0.0505 0.5491; neighbours 5 O at 2.65–3.51 Å
K ×4 at 0.8181 0.8798 0.0106; neighbours 5 O at 2.60–3.08 Å
Mn ×4 at 0.9199 0.7227 0.6293; neighbours 4 O at 1.87–1.92 Å, 2 Mn at 2.78–2.81 Å
Mn ×4 at 0.0885 0.7527 0.6535; neighbours 4 O at 2.01–2.07 Å, 2 Mn at 2.72–2.78 Å
Mn ×4 at 0.7503 0.7229 0.5648; neighbours 4 O at 2.02–2.08 Å, 2 Mn at 2.72–2.81 Å
O ×4 at 0.8323 0.6389 0.7823; neighbours 2 Mn at 1.90–2.06 Å, 4 K at 2.62–2.73 Å
O ×4 at 0.0049 0.6503 0.4619; neighbours 2 Mn at 1.87–2.06 Å, 5 K at 2.58–3.46 Å
O ×4 at 0.1847 0.6419 0.7576; neighbours 2 Mn at 2.01–2.07 Å, 5 K at 2.68–3.51 Å
O ×4 at 0.6515 0.6372 0.4226; neighbours 2 Mn at 2.02–2.05 Å, 4 K at 2.60–2.96 Å
O ×4 at 0.8525 0.8046 0.4118; neighbours 2 Mn at 1.90–2.08 Å, 4 K at 2.63–2.95 Å
O ×4 at 0.9897 0.7989 0.8510; neighbours 2 Mn at 1.92–2.07 Å, 5 K at 2.65–3.29 Å
Volume 243.3 Å³ per formula unit, formation energy -1.741 eV/atom

Ba2MgOsO6
Space group Fm-3m (No. 225), 40 atoms in the conventional cell
Cell: a = 8.033 Å
Ba ×8 at 0.7500 0.7500 0.7500; neighbours 12 O at 2.84 Å
Mg ×4 at 0.0000 0.0000 0.0000; neighbours 6 O at 2.09 Å
Os ×4 at 0.5000 0.5000 0.5000; neighbours 6 O at 1.93 Å
O ×24 at 0.7397 0.0000 0.0000; neighbours 1 Os at 1.93 Å, 1 Mg at 2.09 Å, 4 Ba at 2.84 Å
Volume 129.6 Å³ per formula unit, formation energy -2.464 eV/atom

Mg2Mn3MoS8
Space group R-3m (No. 166), 42 atoms in the conventional cell
Cell: a = 7.262 Å, c = 18.101 Å
Mg ×6 at 0.6667 0.3333 0.2011; neighbours 4 S at 2.42 Å
Mn ×9 at 0.5000 0.0000 0.0000; neighbours 6 S at 2.43–2.53 Å
Mo ×3 at 0.3333 0.6667 0.1667; neighbours 6 S at 2.44 Å
S ×6 at 0.6667 0.3333 0.0675; neighbours 1 Mg at 2.42 Å, 3 Mn at 2.43 Å
S ×18 at 0.1796 0.3592 0.0841; neighbours 1 Mg at 2.42 Å, 1 Mo at 2.44 Å, 2 Mn at 2.53 Å
Volume 275.6 Å³ per formula unit, formation energy -0.982 eV/atom